## Crystal structures (calculated, ±0.05 eV/atom)

Ta2CrB2
Space group P4/mbm (No. 127), 10 atoms in the conventional cell
Cell: a = 5.919 Å, c = 3.224 Å
Ta ×4 at 0.6801 0.1801 0.5000
Cr ×2 at 0.5000 0.5000 0.0000
B ×4 at 0.1116 0.6116 0.0000
Volume 56.5 Å³ per formula unit, formation energy -0.748 eV/atom

TbNi4As2
Space group P4_2/mnm (No. 136), 14 atoms in the conventional cell
Cell: a = 7.234 Å, c = 3.736 Å
Tb ×2 at 0.0000 0.0000 0.0000
Ni ×8 at 0.0877 0.6547 0.5000
As ×4 at 0.2182 0.2182 0.5000
Volume 97.7 Å³ per formula unit, formation energy -0.722 eV/atom

K3V2O12
Space group P2_1/c (No. 14), 68 atoms in the conventional cell
Cell: a = 6.562 Å, b = 9.723 Å, c = 16.103 Å, β = 96.53 °
K ×4 at 0.6852 0.6023 0.3481
K ×4 at 0.1736 0.5411 0.1835
K ×4 at 0.3209 0.2874 0.3854
V ×4 at 0.7241 0.3564 0.1901
V ×4 at 0.2121 0.6569 0.4434
O ×4 at 0.4639 0.3337 0.2323
O ×4 at 0.6423 0.3191 0.2956
O ×4 at 0.9799 0.2916 0.2367
O ×4 at 0.9815 0.3019 0.1465
O ×4 at 0.2565 0.5521 0.3492
O ×4 at 0.0697 0.5124 0.3839
O ×4 at 0.9626 0.7016 0.4993
O ×4 at 0.0892 0.8062 0.5149
O ×4 at 0.7396 0.5230 0.1822
O ×4 at 0.3381 0.5812 0.5221
O ×4 at 0.3996 0.7776 0.4081
O ×4 at 0.5842 0.9962 0.4888
Volume 255.2 Å³ per formula unit, formation energy -1.503 eV/atom

Na3ZnSn3P5SO24
Space group P1 (No. 1), 111 atoms in the conventional cell
Cell: a = 8.629 Å, b = 8.639 Å, c = 22.019 Å, α = 89.95 °, β = 89.94 °, γ = 60.14 °
Na: neighbours 6 to 8 O at 2.24–2.83 Å
Zn: neighbours 6 O at 1.96–2.27 Å
Sn: neighbours 6 O at 1.96–2.14 Å
P: neighbours 4 O at 1.48–1.57 Å
S: neighbours 4 O at 1.43–1.50 Å
O: neighbours 0 to 1 P at 1.48–1.57 Å, 0 to 1 Zn at 1.96–2.27 Å, 0 to 2 Na at 2.24–2.83 Å, 0 to 1 S at 1.43–1.50 Å, 0 to 1 Sn at 1.96–2.14 Å
Volume 474.6 Å³ per formula unit, formation energy -2.280 eV/atom